Crystal structures (computed, ±0.05 eV/atom)

### CePt2In7
Space group I4/mmm (No. 139), 20 atoms in the conventional cell
Cell: a = 4.492 Å, c = 22.762 Å
Ce ×2 at 0.5000 0.5000 0.5000; neighbours 12 In at 3.18–3.38 Å, 4 Ce at 4.49 Å
In ×8 at 0.0000 0.5000 0.8891; neighbours 2 Pt at 2.77 Å, 7 In at 3.17–3.38 Å, 2 Ce at 3.38 Å
In ×2 at 0.0000 0.0000 0.5000; neighbours 4 Ce at 3.18 Å, 8 In at 3.38 Å
In ×4 at 0.5000 0.0000 0.7500; neighbours 4 Pt at 2.72 Å, 6 In at 3.17 Å
Pt ×4 at 0.5000 0.5000 0.8177; neighbours 8 In at 2.72–2.77 Å
Volume 229.7 Å³ per formula unit, formation energy -0.475 eV/atom

### Ce2Rh2In
Space group P4/mbm (No. 127), 10 atoms in the conventional cell
Cell: a = 7.583 Å, c = 3.762 Å
Ce ×4 at 0.6701 0.1701 0.5000; neighbours 6 Rh at 2.80–3.00 Å, 4 In at 3.39 Å, 7 Ce at 3.65–3.98 Å
In ×2 at 0.0000 0.0000 0.0000; neighbours 4 Rh at 2.95 Å, 8 Ce at 3.39 Å
Rh ×4 at 0.1359 0.6359 0.0000; neighbours 6 Ce at 2.80–3.00 Å, 1 Rh at 2.91 Å, 2 In at 2.95 Å
Volume 108.2 Å³ per formula unit, formation energy -0.805 eV/atom

### CeRhIn2
Space group Cmcm (No. 63), 16 atoms in the conventional cell
Cell: a = 4.498 Å, b = 10.084 Å, c = 7.637 Å
Ce ×4 at 0.5000 0.4318 0.7500; neighbours 5 Rh at 2.74–4.05 Å, 10 In at 3.28–3.46 Å, 4 Ce at 4.06–4.50 Å
In ×8 at 0.5000 0.1440 0.5498; neighbours 3 Rh at 2.76–2.78 Å, 4 In at 3.00–3.20 Å, 5 Ce at 3.28–3.46 Å
Rh ×4 at 0.0000 0.2032 0.7500; neighbours 5 Ce at 2.74–4.05 Å, 6 In at 2.76–2.78 Å
Volume 86.6 Å³ per formula unit, formation energy -0.752 eV/atom

### CeRhIn
Space group P-62m (No. 189), 9 atoms in the conventional cell
Cell: a = 7.529 Å, c = 4.005 Å
Ce ×3 at 0.4137 0.0000 0.5000; neighbours 5 Rh at 3.03–3.11 Å, 6 In at 3.24–3.37 Å, 6 Ce at 3.93–4.00 Å
In ×3 at 0.7517 0.0000 0.0000; neighbours 4 Rh at 2.74–2.88 Å, 2 In at 3.24 Å, 6 Ce at 3.24–3.37 Å
Rh ×2 at 0.3333 0.6667 0.0000; neighbours 3 In at 2.88 Å, 6 Ce at 3.03 Å
Rh ×1 at 0.0000 0.0000 0.5000; neighbours 6 In at 2.74 Å, 3 Ce at 3.11 Å
Volume 65.5 Å³ per formula unit, formation energy -0.829 eV/atom

### CeRuIn2
Space group Cmcm (No. 63), 16 atoms in the conventional cell
Cell: a = 4.604 Å, b = 9.710 Å, c = 7.754 Å
Ce ×4 at 0.0000 0.4412 0.7500; neighbours 5 Ru at 2.34–4.06 Å, 10 In at 3.26–3.44 Å, 4 Ce at 4.04–4.60 Å
In ×8 at 0.0000 0.1477 0.5460; neighbours 3 Ru at 2.81 Å, 4 In at 2.96–3.16 Å, 5 Ce at 3.26–3.44 Å
Ru ×4 at 0.5000 0.1826 0.7500; neighbours 5 Ce at 2.34–4.06 Å, 6 In at 2.81 Å
Volume 86.7 Å³ per formula unit, formation energy -0.520 eV/atom

### Tl2CeInSe4
Space group I-42m (No. 121), 16 atoms in the conventional cell
Cell: a = 7.749 Å, c = 7.257 Å
Ce ×2 at 0.5000 0.5000 0.5000; neighbours 8 Se at 2.90–3.77 Å
Tl ×4 at 0.0000 0.5000 0.5000; neighbours 8 Se at 3.24–3.48 Å
In ×2 at 0.0000 0.0000 0.5000; neighbours 4 Se at 2.61 Å
Se ×8 at 0.6883 0.6883 0.7808; neighbours 1 In at 2.61 Å, 2 Ce at 2.90–3.77 Å, 4 Tl at 3.24–3.48 Å
Volume 217.9 Å³ per formula unit, formation energy -0.987 eV/atom

### CeTmIn2
Space group Fm-3m (No. 225), 16 atoms in the conventional cell
Cell: a = 7.553 Å
Ce ×4 at 0.5000 0.0000 0.5000; neighbours 8 In at 3.27 Å, 6 Tm at 3.78 Å
Tm ×4 at 0.0000 0.5000 0.0000; neighbours 8 In at 3.27 Å, 6 Ce at 3.78 Å
In ×8 at 0.2500 0.7500 0.2500; neighbours 4 Ce at 3.27 Å, 4 Tm at 3.27 Å
Volume 107.7 Å³ per formula unit, formation energy -0.567 eV/atom

### CeYIn2
Space group Fm-3m (No. 225), 16 atoms in the conventional cell
Cell: a = 7.590 Å
Ce ×4 at 0.5000 0.0000 0.5000; neighbours 8 In at 3.29 Å, 6 Y at 3.79 Å
Y ×4 at 0.0000 0.0000 0.5000; neighbours 8 In at 3.29 Å, 6 Ce at 3.79 Å
In ×8 at 0.2500 0.2500 0.7500; neighbours 4 Y at 3.29 Å, 4 Ce at 3.29 Å
Volume 109.3 Å³ per formula unit, formation energy -0.585 eV/atom